# Relaxed crystal structure (computed, ±0.7 kcal/mol per atom)

Na7Zr2Ti2Si5PO24
Space group P1 (No. 1), 123 atoms in the conventional cell
Cell: a = 8.975 Å, b = 8.977 Å, c = 21.734 Å, α = 89.86 °, β = 89.70 °, γ = 60.08 °
Na: neighbours 6 to 8 O at 2.33–3.04 Å
Zr: neighbours 6 O at 1.99–2.17 Å
Ti: neighbours 6 O at 1.81–2.20 Å
Si: neighbours 4 O at 1.61–1.64 Å
P: neighbours 4 O at 1.51–1.54 Å
O: neighbours 0 to 1 Si at 1.61–1.64 Å, 0 to 1 Ti at 1.81–2.20 Å, 0 to 3 Na at 2.33–3.04 Å, 0 to 1 Zr at 1.99–2.17 Å, 0 to 1 P at 1.51–1.54 Å
Volume 505.9 Å³ per formula unit, formation energy -2838 kcal/mol


# Relaxed crystal structures (±0.05 eV per atom)

### K2P3
Space group Fddd (No. 70), 80 atoms in the conventional cell, origin choice 2
Cell: a = 8.224 Å, b = 14.594 Å, c = 18.506 Å
K ×16 at 0.1250 0.6250 0.7507; neighbours 8 P at 3.38–3.43 Å, 8 K at 4.12–4.65 Å
K ×16 at 0.8750 0.8750 0.5111; neighbours 10 P at 3.29–3.36 Å, 8 K at 4.12–5.04 Å
P ×32 at 0.6024 0.8012 0.8772; neighbours 2 P at 2.15 Å, 6 K at 3.29–3.43 Å
P ×16 at 0.1250 0.9779 0.6250; neighbours 2 P at 2.15 Å, 6 K at 3.31–3.43 Å
Volume 138.8 Å³ per formula unit, formation energy −2.41 eV per formula unit

### La2SnS3O2
Space group Pnma (No. 62), 32 atoms in the conventional cell
Cell: a = 5.845 Å, b = 18.971 Å, c = 5.827 Å
La ×8 at 0.7478 0.0640 0.5024; neighbours 4 O at 2.39 Å, 6 S at 3.15–3.75 Å
Sn ×4 at 0.8504 0.2500 0.9285; neighbours 4 S at 2.34–2.46 Å
S ×4 at 0.2380 0.7500 0.4841; neighbours 2 Sn at 2.43–2.46 Å, 2 La at 3.53 Å
S ×8 at 0.7563 0.8661 0.5126; neighbours 1 Sn at 2.34 Å, 5 La at 3.15–3.75 Å
O ×8 at 0.9993 0.9995 0.7486; neighbours 4 La at 2.39 Å
Volume 161.5 Å³ per formula unit, formation energy −19.19 eV per formula unit

### NdPd2Al3
Space group P6/mmm (No. 191), 6 atoms in the conventional cell
Cell: a = 5.420 Å, c = 4.192 Å
Nd ×1 at 0.0000 0.0000 0.0000; neighbours 6 Pd at 3.13 Å, 12 Al at 3.43 Å, 2 Nd at 4.19 Å
Al ×3 at 0.0000 0.5000 0.5000; neighbours 4 Pd at 2.62 Å, 4 Al at 2.71 Å, 4 Nd at 3.43 Å
Pd ×2 at 0.3333 0.6667 0.0000; neighbours 6 Al at 2.62 Å, 3 Pd at 3.13 Å, 3 Nd at 3.13 Å
Volume 106.6 Å³ per formula unit, formation energy −5.33 eV per formula unit